# Relaxed crystal structure (calculated, ±0.05 eV per atom)

Ti13Sb3
Space group Pmm2 (No. 25), 16 atoms in the conventional cell
Cell: a = 4.733 Å, b = 5.705 Å, c = 10.404 Å
Ti ×1 at 0.5000 0.5000 0.1788; neighbours 14 Ti at 2.86–3.99 Å, 2 Sb at 2.86 Å
Ti ×1 at 0.5000 0.0000 0.6790; neighbours 4 Sb at 2.85 Å, 12 Ti at 2.95–3.99 Å
Ti ×2 at 0.5000 0.2406 0.4215; neighbours 11 Ti at 2.75–3.96 Å, 3 Sb at 2.94 Å
Ti ×2 at 0.5000 0.7466 0.9314; neighbours 11 Ti at 2.80–3.96 Å, 3 Sb at 2.96–3.10 Å
Ti ×1 at 0.0000 0.0000 0.3205; neighbours 2 Sb at 2.86 Å, 14 Ti at 2.86–3.99 Å
Ti ×1 at 0.0000 0.5000 0.8211; neighbours 4 Sb at 2.85 Å, 12 Ti at 2.96–3.99 Å
Ti ×2 at 0.0000 0.2559 0.0749; neighbours 12 Ti at 2.78–3.96 Å, 2 Sb at 2.93–3.03 Å
Ti ×2 at 0.0000 0.7588 0.5745; neighbours 10 Ti at 2.75–3.96 Å, 4 Sb at 2.91–3.00 Å
Ti ×1 at 0.5000 0.0000 0.1658; neighbours 12 Ti at 2.84–2.99 Å
Sb ×1 at 0.5000 0.5000 0.6661; neighbours 12 Ti at 2.86–3.10 Å
Sb ×1 at 0.0000 0.5000 0.3332; neighbours 12 Ti at 2.86–3.03 Å
Sb ×1 at 0.0000 0.0000 0.8309; neighbours 12 Ti at 2.85–3.00 Å
Volume 280.9 Å³ per formula unit, formation energy -4.75 eV per formula unit